Polymorphs of Sr2CaCu2Bi2O8 (calculated, from a machine-learned potential, ±2 kcal/mol)

a) C2/m, 215.6 Å³ per formula unit, relative energy 9.9 kcal/mol
   Sr: 9 O at 2.56–2.79 Å
   Ca: 8 O at 2.44–2.47 Å
   Cu: 4 O at 1.87–1.90 Å
   Bi: 3 O at 2.02–2.24 Å
   O: 2 Bi at 2.24 Å, 1 Sr at 2.75 Å
   O: 2 Cu at 1.87 Å, 2 Ca at 2.47 Å, 2 Sr at 2.58 Å
   O: 1 Bi at 2.02 Å, 4 Sr at 2.77–2.79 Å
   O: 2 Cu at 1.90 Å, 2 Ca at 2.44 Å, 2 Sr at 2.56 Å

b) Ccc2, 226.0 Å³ per formula unit, relative energy 0.0 kcal/mol
   Sr: 9 O at 2.54–3.03 Å
   Ca: 8 O at 2.46–2.49 Å
   Cu: 4 O at 1.90 Å
   Bi: 3 O at 2.00–2.15 Å
   O: 1 Bi at 2.00 Å, 4 Sr at 2.69–3.03 Å
   O: 2 Cu at 1.91 Å, 2 Ca at 2.46 Å, 2 Sr at 2.55 Å
   O: 2 Bi at 2.12–2.15 Å, 1 Sr at 2.84 Å
   O: 2 Cu at 1.90 Å, 2 Ca at 2.49 Å, 2 Sr at 2.54 Å

---

Polymorphs of Sr2CaI6 (±6 kJ/mol)

A) Pbcn, 393.3 Å³ per formula unit, relative energy 12.4 kJ/mol; a = 7.237 Å, b = 26.999 Å, c = 8.053 Å
   Sr: 6 I at 3.24–3.26 Å
   Ca: 6 I at 3.11–3.13 Å
   I: 1 Ca at 3.11–3.13 Å, 2 Sr at 3.24–3.26 Å

B) Pc, 367.6 Å³ per formula unit, relative energy 17.9 kJ/mol; a = 23.416 Å, b = 7.763 Å, c = 8.091 Å, β = 91.1 °
   Sr: 7 I at 3.24–3.58 Å
   Ca: 6 I at 3.06–3.37 Å
   I: 0 to 2 Ca at 3.06–3.37 Å, 1 to 4 Sr at 3.24–3.58 Å

C) P321, 394.3 Å³ per formula unit, relative energy 10.2 kJ/mol; a = 13.742 Å, c = 7.232 Å
   Sr: 6 I at 3.24–3.27 Å
   Ca: 6 I at 3.11 Å
   I: 1 Ca at 3.11 Å, 2 Sr at 3.24–3.27 Å

D) P2_1/c, 354.5 Å³ per formula unit, relative energy 0.0 kJ/mol; a = 7.564 Å, b = 8.242 Å, c = 13.211 Å, β = 120.6 °
   Sr: 7 I at 3.27–3.71 Å
   Ca: 6 I at 3.06–3.11 Å
   I: 1 Ca at 3.06–3.11 Å, 2 to 3 Sr at 3.27–3.71 Å